Tb–F compounds (computed, machine-learned potential, ±3 kJ/mol per atom of the compound)

| compound | F per Tb | formation energy per Tb (kJ/mol) | formation energy per F (kJ/mol) |
| --- | --- | --- | --- |
| TbF3 | 3.00 | -1698 | -566 |
| TbF4 | 4.00 | -1783 | -446 |

2 TbF3 + F2 → 2 TbF4: -169 ± 19 kJ/mol, or -85 per F

* * *

Tb–H compounds (±5 kJ/mol per atom of the compound)

compound  H per Tb  formation energy per Tb (kJ/mol)  formation energy per H (kJ/mol)
TbH2      2.00      -215                              -107
Tb4H9     2.25      -226                              -100
TbH3      3.00      -256                              -85

8 TbH2 + H2 -> 2 Tb4H9: -87 ± 130 kJ/mol, or -44 per H

* * *

Tb–Br compounds (±0.03 eV per atom of the compound)

compound  Br per Tb  formation energy per Tb (eV)  formation energy per Br (eV)
TbBr      1.00       -2.79                         -2.79
Tb6Br7    1.17       -3.22                         -2.76
Tb5Br8    1.60       -4.46                         -2.79
TbBr3     3.00       -8.10                         -2.70

10 Tb6Br7 + 13 Br2 -> 12 Tb5Br8: -74.43 ± 0.8 eV, or -2.86 per Br
2 Tb5Br8 + 7 Br2 → 10 TbBr3: -36.41 ± 0.8 eV, or -2.60 per Br

* * *

Tc–N compounds (±1.2 kcal/mol per atom of the compound)

- Tc3N: N per Tc 0.33, formation energy per Tc -4 kcal/mol, formation energy per N -13 kcal/mol
- Tc2N: N per Tc 0.50, formation energy per Tc -5 kcal/mol, formation energy per N -9 kcal/mol

4 Tc3N + N2 → 6 Tc2N: -5 ± 30 kcal/mol, or -3 per N

* * *

Tc–Cl compounds (±0.03 eV per atom of the compound)

| compound | Cl per Tc | formation energy per Tc (eV) | formation energy per Cl (eV) |
| --- | --- | --- | --- |
| TcCl3 | 3.00 | -3.22 | -1.07 |
| TcCl4 | 4.00 | -4.03 | -1.01 |

2 TcCl3 + Cl2 -> 2 TcCl4: -1.62 ± 0.2 eV, or -0.81 per Cl

* * *

Tc–F compounds

compound,F per Tc,formation energy per Tc (eV),formation energy per F (eV)
TcF4,4.00,-10.17,-2.54
TcF6,6.00,-12.72,-2.12

TcF4 + F2 -> TcF6: -2.55 ± 0.14 eV, or -1.27 per F